## Relaxed crystal structures (calculated, ±1.5 kcal/mol per atom)

### NpRh2Ge2
Space group I4/mmm (No. 139), 10 atoms in the conventional cell
Cell: a = 4.086 Å, c = 10.369 Å
Np ×2 at 0.5000 0.5000 0.5000; neighbours 8 Ge at 3.15 Å, 8 Rh at 3.30 Å, 4 Np at 4.09 Å
Ge ×4 at 0.5000 0.5000 0.1216; neighbours 4 Rh at 2.44 Å, 1 Ge at 2.52 Å, 4 Np at 3.15 Å
Rh ×4 at 0.5000 0.0000 0.2500; neighbours 4 Ge at 2.44 Å, 4 Rh at 2.89 Å, 4 Np at 3.30 Å
Volume 86.5 Å³ per formula unit, formation energy -89 kcal/mol

### Np2Tc3Ge4
Space group P2_1/c (No. 14), 18 atoms in the conventional cell
Cell: a = 6.911 Å, b = 8.211 Å, c = 5.683 Å, β = 103.82 °
Np ×4 at 0.2508 0.4467 0.5764; neighbours 8 Ge at 2.92–3.10 Å, 8 Tc at 2.97–4.04 Å, 4 Np at 3.48–4.30 Å
Tc ×4 at 0.3871 0.7942 0.6132; neighbours 5 Ge at 2.51–2.55 Å, 3 Tc at 2.93–3.10 Å, 5 Np at 2.97–3.68 Å
Tc ×2 at 0.0000 0.0000 0.5000; neighbours 6 Ge at 2.55–2.61 Å, 2 Tc at 3.10 Å, 6 Np at 3.31–4.04 Å
Ge ×4 at 0.3699 0.0995 0.6213; neighbours 4 Tc at 2.51–2.61 Å, 4 Np at 2.92–3.04 Å
Ge ×4 at 0.9228 0.2512 0.7251; neighbours 4 Tc at 2.54 Å, 2 Ge at 2.84 Å, 4 Np at 3.06–3.10 Å
Volume 156.6 Å³ per formula unit, formation energy -99 kcal/mol

### GeO2
Space group C2/c (No. 15), 48 atoms in the conventional cell
Cell: a = 7.341 Å, b = 13.063 Å, c = 7.315 Å, β = 117.94 °
Ge ×8 at 0.6823 0.6377 0.5681; neighbours 4 O at 1.70–1.75 Å
Ge ×8 at 0.7872 0.5909 0.0479; neighbours 4 O at 1.72–1.74 Å
O ×4 at 0.7500 0.7500 0.5000; neighbours 2 Ge at 1.70 Å
O ×4 at 0.0000 0.6463 0.2500; neighbours 2 Ge at 1.73 Å
O ×8 at 0.4244 0.6088 0.4089; neighbours 2 Ge at 1.74 Å
O ×8 at 0.7435 0.6546 0.8251; neighbours 2 Ge at 1.72 Å
O ×8 at 0.1742 0.5400 0.9661; neighbours 2 Ge at 1.74 Å
Volume 38.7 Å³ per formula unit, formation energy -132 kcal/mol


## Relaxed crystal structures (±0.7 kcal/mol per atom)

GeO2
Space group P1 (No. 1), 9 atoms in the conventional cell
Cell: a = 4.767 Å, b = 5.073 Å, c = 5.446 Å, α = 87.52 °, β = 87.24 °, γ = 62.31 °
Ge ×1 at 0.2377 0.8627 0.9614
Ge ×1 at 0.8457 0.9493 0.6489
Ge ×1 at 0.9600 0.2022 0.3070
O ×1 at 0.4208 0.0489 0.7325
O ×1 at 0.5897 0.3115 0.1308
O ×1 at 0.0309 0.5749 0.5384
O ×1 at 0.9445 0.5650 0.2822
O ×1 at 0.3799 0.9753 0.4734
O ×1 at 0.5907 0.5101 0.9252
Volume 38.8 Å³ per formula unit, formation energy -26 kcal/mol

Ge2O3
Space group R3m (No. 160), 15 atoms in the conventional cell
Cell: a = 5.321 Å, c = 6.607 Å
Ge ×3 at 0.3333 0.6667 0.7540
Ge ×3 at 0.3333 0.6667 0.1815
O ×9 at 0.6892 0.8446 0.2993
Volume 54.0 Å³ per formula unit, formation energy -171 kcal/mol

Ge5O11
Space group P-1 (No. 2), 32 atoms in the conventional cell
Cell: a = 7.311 Å, b = 7.668 Å, c = 8.078 Å, α = 91.36 °, β = 113.63 °, γ = 94.22 °
Ge ×2 at 0.2703 0.8298 0.0126
Ge ×2 at 0.8078 0.7748 0.9180
Ge ×2 at 0.3683 0.6742 0.6648
Ge ×2 at 0.6976 0.7009 0.2497
Ge ×2 at 0.1306 0.9728 0.4151
O ×2 at 0.6205 0.6652 0.7232
O ×2 at 0.7389 0.6277 0.0686
O ×2 at 0.2603 0.4603 0.5944
O ×2 at 0.2950 0.0553 0.0048
O ×2 at 0.9352 0.4839 0.7338
O ×2 at 0.0619 0.7415 0.0431
O ×2 at 0.1050 0.0801 0.2326
O ×2 at 0.2719 0.7513 0.8113
O ×2 at 0.4711 0.7809 0.2101
O ×2 at 0.2996 0.8217 0.4902
O ×2 at 0.8811 0.8830 0.4004
Volume 206.6 Å³ per formula unit, formation energy -565 kcal/mol

Ge7O23
Space group P1 (No. 1), 30 atoms in the conventional cell
Cell: a = 7.379 Å, b = 8.027 Å, c = 8.176 Å, α = 89.47 °, β = 88.76 °, γ = 89.46 °
Ge ×1 at 0.8389 0.9105 0.1900
Ge ×1 at 0.1663 0.8300 0.8074
Ge ×1 at 0.1541 0.1602 0.1395
Ge ×1 at 0.8624 0.2028 0.8172
Ge ×1 at 0.5119 0.0058 0.9804
Ge ×1 at 0.0154 0.0190 0.4942
Ge ×1 at 0.0126 0.5036 0.9901
O ×1 at 0.8227 0.1459 0.1683
O ×1 at 0.0758 0.9291 0.1254
O ×1 at 0.9609 0.9163 0.8955
O ×1 at 0.0745 0.1517 0.9127
O ×1 at 0.6356 0.8658 0.1006
O ×1 at 0.8556 0.8913 0.3997
O ×1 at 0.8921 0.6501 0.1330
O ×1 at 0.3812 0.8823 0.8594
O ×1 at 0.1467 0.8751 0.6017
O ×1 at 0.1502 0.6203 0.8613
O ×1 at 0.3849 0.1410 0.0971
O ×1 at 0.1451 0.1318 0.3545
O ×1 at 0.1229 0.3801 0.1280
O ×1 at 0.6510 0.1196 0.8494
O ×1 at 0.9106 0.1717 0.6127
O ×1 at 0.8484 0.4129 0.8726
O ×1 at 0.3486 0.5576 0.3838
O ×1 at 0.6212 0.6346 0.6280
O ×1 at 0.7741 0.5540 0.2174
O ×1 at 0.7063 0.2084 0.2808
O ×1 at 0.3125 0.6712 0.2922
O ×1 at 0.7184 0.7219 0.7061
O ×1 at 0.3990 0.2355 0.6008
Volume 484.1 Å³ per formula unit, formation energy -683 kcal/mol